Crystal structures (computed, ±0.07 eV per atom)

### ScOsB2
Space group Pnma (No. 62), 16 atoms in the conventional cell
Cell: a = 5.616 Å, b = 5.170 Å, c = 6.156 Å
Sc ×4; neighbours 8 B at 2.46–2.80 Å, 7 Os at 2.86–3.27 Å, 4 Sc at 2.97–3.34 Å
B ×8; neighbours 2 B at 1.76–1.89 Å, 3 Os at 2.16–2.22 Å, 4 Sc at 2.46–2.80 Å
Os ×4; neighbours 6 B at 2.16–2.22 Å, 7 Sc at 2.86–3.27 Å, 2 Os at 2.93 Å
Volume 44.7 Å³ per formula unit, formation energy -2.63 eV per formula unit

### Tb2OsB6
Space group Pbam (No. 55), 36 atoms in the conventional cell
Cell: a = 9.155 Å, b = 11.509 Å, c = 3.647 Å
Tb ×4; neighbours 14 B at 2.72–2.80 Å, 3 Os at 3.07–3.19 Å, 6 Tb at 3.46–3.81 Å
Tb ×4; neighbours 12 B at 2.60–2.62 Å, 2 Os at 2.86 Å, 8 Tb at 3.09–4.78 Å
B ×4; neighbours 3 B at 1.78–1.83 Å, 2 Os at 2.36 Å, 4 Tb at 2.78–2.80 Å
B ×4; neighbours 3 B at 1.78–1.83 Å, 2 Os at 2.37 Å, 4 Tb at 2.62–2.72 Å
B ×4; neighbours 3 B at 1.73–1.87 Å, 2 Os at 2.38 Å, 4 Tb at 2.61–2.78 Å
B ×4; neighbours 3 B at 1.73–1.80 Å, 2 Os at 2.40 Å, 4 Tb at 2.60–2.77 Å
B ×4; neighbours 3 B at 1.79–1.87 Å, 2 Os at 2.34 Å, 4 Tb at 2.62–2.76 Å
B ×4; neighbours 2 B at 1.80–1.83 Å, 6 Tb at 2.61–2.75 Å
Os ×4; neighbours 10 B at 2.34–2.40 Å, 5 Tb at 2.86–3.19 Å
Volume 96.1 Å³ per formula unit, formation energy -6.06 eV per formula unit

### ThOs2B2
Space group Fddd (No. 70), 40 atoms in the conventional cell
Cell: a = 6.538 Å, b = 9.117 Å, c = 10.036 Å
Th ×8; neighbours 6 B at 2.87–3.05 Å, 10 Os at 3.03–3.65 Å, 4 Th at 3.76 Å
B ×16; neighbours 4 Os at 2.08–2.17 Å, 3 Th at 2.87–3.05 Å
Os ×16; neighbours 4 B at 2.08–2.17 Å, 3 Os at 2.74–2.81 Å, 5 Th at 3.03–3.65 Å
Volume 74.8 Å³ per formula unit, formation energy -2.20 eV per formula unit

### Tm2OsB6
Space group Pbam (No. 55), 36 atoms in the conventional cell
Cell: a = 9.041 Å, b = 11.385 Å, c = 3.592 Å
Tm ×4; neighbours 14 B at 2.68–2.77 Å, 3 Os at 3.04–3.15 Å, 6 Tm at 3.40–3.79 Å
Tm ×4; neighbours 12 B at 2.56–2.59 Å, 2 Os at 2.82 Å, 8 Tm at 3.06–4.72 Å
B ×4; neighbours 3 B at 1.77–1.79 Å, 2 Os at 2.33 Å, 4 Tm at 2.75–2.77 Å
B ×4; neighbours 3 B at 1.77–1.81 Å, 2 Os at 2.35 Å, 4 Tm at 2.57–2.68 Å
B ×4; neighbours 3 B at 1.72–1.82 Å, 2 Os at 2.36 Å, 4 Tm at 2.57–2.73 Å
B ×4; neighbours 3 B at 1.72–1.78 Å, 2 Os at 2.37 Å, 4 Tm at 2.56–2.73 Å
B ×4; neighbours 3 B at 1.78–1.82 Å, 2 Os at 2.32 Å, 4 Tm at 2.59–2.72 Å
B ×4; neighbours 2 B at 1.78–1.81 Å, 6 Tm at 2.57–2.72 Å
Os ×4; neighbours 10 B at 2.32–2.37 Å, 5 Tm at 2.82–3.15 Å, 2 Os at 3.59 Å
Volume 92.4 Å³ per formula unit, formation energy -6.63 eV per formula unit

### UOs4B4
Space group I4_1/acd (No. 142), 72 atoms in the conventional cell
Cell: a = 7.498 Å, c = 15.059 Å
U ×8; neighbours 12 Os at 2.92–3.24 Å, 12 B at 2.97–3.20 Å
B ×32; neighbours 1 B at 1.78 Å, 5 Os at 2.14–2.26 Å, 3 U at 2.97–3.20 Å
Os ×32; neighbours 5 B at 2.14–2.26 Å, 6 Os at 2.73–3.14 Å, 3 U at 2.92–3.24 Å
Volume 105.8 Å³ per formula unit, formation energy -2.30 eV per formula unit
Same arrangement of atoms: TmRu4B4, URu4B4, YbRu4B4, YRu4B4

### VOsB4
Space group P-6m2 (No. 187), 6 atoms in the conventional cell
Cell: a = 2.859 Å, c = 7.439 Å
V ×1; neighbours 8 B at 2.17–2.24 Å, 6 V at 2.86 Å
B ×2; neighbours 3 B at 1.78 Å, 1 V at 2.17 Å, 3 Os at 2.26 Å
B ×2; neighbours 3 B at 1.78 Å, 1 Os at 2.21 Å, 3 V at 2.24 Å
Os ×1; neighbours 8 B at 2.21–2.26 Å, 6 Os at 2.86 Å
Volume 52.7 Å³ per formula unit, formation energy -1.44 eV per formula unit

### Y3Os8B6
Space group Fmmm (No. 69), 68 atoms in the conventional cell
Cell: a = 5.469 Å, b = 9.466 Å, c = 17.617 Å
Y ×4; neighbours 6 B at 3.01–3.23 Å, 12 Os at 3.07–3.16 Å, 2 Y at 3.15 Å
Y ×8; neighbours 8 B at 2.91–3.35 Å, 10 Os at 3.01–3.25 Å, 3 Y at 3.15–3.72 Å
B ×16; neighbours 5 Os at 2.13–2.26 Å, 4 Y at 2.91–3.35 Å
B ×8; neighbours 6 Os at 2.20–2.22 Å, 3 Y at 3.01–3.23 Å
Os ×8; neighbours 4 B at 2.20–2.22 Å, 5 Os at 2.74–2.78 Å, 4 Y at 3.07–3.25 Å
Os ×16; neighbours 4 B at 2.20–2.26 Å, 6 Os at 2.73–3.19 Å, 4 Y at 3.14–3.16 Å
Os ×8; neighbours 4 B at 2.13 Å, 4 Os at 2.73–2.81 Å, 4 Y at 3.01 Å
Volume 228.0 Å³ per formula unit, formation energy -5.55 eV per formula unit

### YbOsB2
Space group Pnma (No. 62), 16 atoms in the conventional cell
Cell: a = 5.781 Å, b = 5.236 Å, c = 6.296 Å
Yb ×4; neighbours 8 B at 2.55–2.87 Å, 7 Os at 2.92–3.40 Å, 4 Yb at 3.08–3.36 Å
B ×8; neighbours 2 B at 1.78–1.88 Å, 3 Os at 2.23 Å, 4 Yb at 2.55–2.87 Å
Os ×4; neighbours 6 B at 2.23 Å, 7 Yb at 2.92–3.40 Å, 2 Os at 3.01 Å
Volume 47.7 Å³ per formula unit, formation energy -1.84 eV per formula unit